## Crystal structures of Co2C2O7 (calculated, machine-learned potential, ±1.7 kcal/mol)

1) C2, 154.6 Å³ per formula unit, energy above the lowest 1.5 kcal/mol
   Co: 4 O at 1.72–1.94 Å
   C: 3 O at 1.26–1.30 Å
   O: 1 to 2 Co at 1.72–1.94 Å, 0 to 1 C at 1.26–1.30 Å
2) C2/c, 130.7 Å³ per formula unit, energy above the lowest 0.0 kcal/mol
   Co: 5 O at 1.76–2.26 Å
   C: 3 O at 1.26–1.31 Å
   O: 0 to 1 C at 1.26–1.31 Å, 1 to 2 Co at 1.76–2.26 Å
3) P2_1/c, 144.0 Å³ per formula unit, energy above the lowest 3.0 kcal/mol
   Co: 5 O at 1.72–2.21 Å
   C: 3 O at 1.26–1.32 Å
   O: 0 to 1 C at 1.26–1.32 Å, 1 to 2 Co at 1.72–2.21 Å

---

## Crystal structures of Co2C3N6

1) R-3c, 106.3 Å³ per formula unit, relative energy 0.0 kcal/mol; a = 5.201 Å, c = 27.229 Å
   Co (0.667, 0.333, 0.168): 6 N at 1.92–1.99 Å
   C (0.678, 0.000, 0.250): 2 N at 1.22 Å
   N (0.705, 0.042, 0.206): 1 C at 1.22 Å, 2 Co at 1.92–1.99 Å

2) C2/m, 109.7 Å³ per formula unit, relative energy 32.0 kcal/mol; a = 15.450 Å, b = 2.946 Å, c = 4.967 Å, β = 104.0 °
   Co (0.168, 0.000, 0.840): 6 N at 1.87–2.01 Å
   C (0.327, 0.000, 0.663): 2 N at 1.19–1.26 Å
   C (0.000, 0.000, 0.000): 2 N at 1.22 Å
   N (0.155, 0.500, 0.558): 1 C at 1.19 Å, 2 Co at 2.01 Å
   N (0.199, 0.500, 0.115): 1 C at 1.26 Å, 3 Co at 1.99–2.01 Å
   N (0.046, 0.000, 0.832): 1 C at 1.22 Å, 1 Co at 1.87 Å

---

## Crystal structures of Co2CrN3 (±4 kJ/mol)

a) Cmc2_1, 59.5 Å³ per formula unit, relative energy 0.0 kJ/mol
   Cr: 4 N at 1.81–1.86 Å
   Co: 4 N at 1.88–1.89 Å
   N: 1 Cr at 1.81 Å, 3 Co at 1.88–1.89 Å
   N: 2 Cr at 1.85–1.86 Å, 2 Co at 1.89 Å
b) P2_1/c, 55.0 Å³ per formula unit, relative energy 38.6 kJ/mol
   Cr: 5 N at 1.73–2.61 Å, 4 Co at 2.45–2.57 Å
   Co: 5 N at 1.91–2.12 Å, 1 Cr at 2.57 Å
   Co: 5 N at 1.87–2.05 Å, 3 Cr at 2.45–2.50 Å
   N: 4 Co at 1.93–2.05 Å, 2 Cr at 1.93–2.61 Å
   N: 1 Cr at 1.73 Å, 3 Co at 1.87–1.94 Å
   N: 2 Cr at 1.85–1.91 Å, 3 Co at 1.93–2.12 Å

---

## Crystal structures of Co2CuO4 (±5 kJ/mol)

A) I4_1/amd, 63.8 Å³ per formula unit, energy above the lowest 0.0 kJ/mol; a = 5.847 Å, c = 7.460 Å; origin choice 2
   Co (0.750, 0.750, 0.750): 6 O at 1.90 Å
   Cu (0.000, 0.750, 0.125): 4 O at 1.93 Å
   O (0.500, 0.041, 0.252): 3 Co at 1.90 Å, 1 Cu at 1.93 Å
B) Imma, 67.4 Å³ per formula unit, energy above the lowest 75.0 kJ/mol; a = 5.612 Å, b = 5.635 Å, c = 8.527 Å
   Co (0.500, 0.750, 0.860): 4 O at 1.88 Å
   Co (0.500, 0.500, 0.500): 6 O at 1.91 Å
   Cu (0.250, 0.250, 0.750): 6 O at 1.94–2.22 Å
   O (0.000, 0.015, 0.776): 2 Co at 1.89–1.91 Å, 2 Cu at 1.94 Å
   O (0.729, 0.750, 0.510): 3 Co at 1.88–1.91 Å, 1 Cu at 2.22 Å
C) Fd-3m, 64.8 Å³ per formula unit, energy above the lowest 10.9 kJ/mol; a = 8.031 Å; origin choice 2
   Co (0.250, 0.000, 0.750): 6 O at 1.90 Å
   Cu (0.875, 0.375, 0.375): 4 O at 1.94 Å
   O (0.264, 0.764, 0.764): 3 Co at 1.90 Å, 1 Cu at 1.94 Å

---

## Crystal structures of Co2FeSe4

a) C2/m, 116.1 Å³ per formula unit, relative energy 0.0 kJ/mol; a = 12.302 Å, b = 3.530 Å, c = 6.154 Å, β = 119.6 °
   Fe (0.500, 0.500, 0.500): 6 Se at 2.45–2.51 Å
   Co (0.740, 0.000, 0.226): 6 Se at 2.35–2.47 Å
   Se (0.872, 0.000, 0.043): 3 Co at 2.35–2.39 Å, 1 Fe at 2.45 Å
   Se (0.637, 0.000, 0.471): 3 Co at 2.41–2.47 Å, 2 Fe at 2.51 Å
b) Cm, 114.1 Å³ per formula unit, relative energy 14.8 kJ/mol; a = 12.103 Å, b = 3.505 Å, c = 6.047 Å, β = 117.2 °
   Fe (0.261, 0.000, 0.303): 6 Se at 2.39–2.58 Å
   Co (0.005, 0.000, 0.001): 6 Se at 2.37–2.47 Å
   Co (0.236, 0.500, 0.698): 6 Se at 2.36–2.53 Å
   Se (0.391, 0.500, 0.561): 2 Co at 2.37 Å, 2 Fe at 2.40 Å
   Se (0.108, 0.000, 0.451): 3 Co at 2.36–2.42 Å, 1 Fe at 2.39 Å
   Se (0.135, 0.500, 0.973): 3 Co at 2.41–2.47 Å, 2 Fe at 2.57 Å
   Se (0.364, 0.000, 0.013): 4 Co at 2.47–2.53 Å, 1 Fe at 2.58 Å

---

## Crystal structures of Co2Ge (±0.5 kcal/mol)

A) Pnma, 34.4 Å³ per formula unit, relative energy 0.0 kcal/mol
   Co: 5 Ge at 2.34–2.67 Å, 8 Co at 2.56–2.75 Å
   Co: 5 Ge at 2.41–2.61 Å, 8 Co at 2.54–2.74 Å
   Ge: 10 Co at 2.34–2.67 Å
B) P6_3/mmc, 34.5 Å³ per formula unit, relative energy 3.0 kcal/mol
   Co: 5 Ge at 2.31–2.50 Å, 12 Co at 2.62–3.40 Å
   Co: 8 Co at 2.50–2.62 Å, 6 Ge at 2.62 Å
   Ge: 11 Co at 2.31–2.62 Å